## Crystal structures (computed, ±0.03 eV per atom)

### KCN3O6
Space group P2_1/c (No. 14), 44 atoms in the conventional cell
Cell: a = 7.534 Å, b = 8.024 Å, c = 10.654 Å, β = 124.07 °
K ×4 at 0.6132 0.6058 0.8674; neighbours 11 O at 2.78–3.14 Å
C ×4 at 0.0896 0.8770 0.8774; neighbours 3 N at 1.39–1.42 Å
N ×4 at 0.8290 0.2629 0.5052; neighbours 2 O at 1.24 Å, 1 C at 1.39 Å
N ×4 at 0.1220 0.4321 0.7020; neighbours 2 O at 1.24 Å, 1 C at 1.39 Å
N ×4 at 0.2300 0.5428 0.3468; neighbours 2 O at 1.23 Å, 1 C at 1.42 Å
O ×4 at 0.3748 0.8773 0.8546; neighbours 1 N at 1.23 Å, 2 K at 2.78–3.03 Å
O ×4 at 0.3684 0.7568 0.5766; neighbours 1 N at 1.24 Å, 2 K at 2.84 Å
O ×4 at 0.9512 0.1826 0.4852; neighbours 1 N at 1.24 Å, 2 K at 2.80–3.14 Å
O ×4 at 0.2001 0.0050 0.3288; neighbours 1 N at 1.24 Å, 2 K at 2.83–3.03 Å
O ×4 at 0.2269 0.4169 0.6458; neighbours 1 N at 1.24 Å, 2 K at 2.81–2.94 Å
O ×4 at 0.8016 0.6057 0.6870; neighbours 1 N at 1.23 Å, 1 K at 2.96 Å
Volume 133.4 Å³ per formula unit, formation energy -3.92 eV per formula unit

---

### KCN3O6
Space group Cc (No. 9), 88 atoms in the conventional cell
Cell: a = 8.657 Å, b = 17.148 Å, c = 9.042 Å, β = 116.59 °
K ×4 at 0.3063 0.2342 0.8719; neighbours 9 O at 2.72–3.10 Å
K ×4 at 0.9593 0.0126 0.1425; neighbours 9 O at 2.67–3.08 Å
C ×4 at 0.2759 0.2382 0.3757; neighbours 3 N at 1.38–1.42 Å
C ×4 at 0.4113 0.9786 0.1313; neighbours 3 N at 1.37–1.47 Å
N ×4 at 0.3429 0.9104 0.1556; neighbours 2 O at 1.24 Å, 1 C at 1.37 Å
N ×4 at 0.1749 0.1718 0.3242; neighbours 2 O at 1.24 Å, 1 C at 1.38 Å
N ×4 at 0.5927 0.0240 0.6629; neighbours 2 O at 1.22 Å, 1 C at 1.47 Å
N ×4 at 0.2431 0.2982 0.4629; neighbours 2 O at 1.23 Å, 1 C at 1.40 Å
N ×4 at 0.9345 0.2585 0.8656; neighbours 2 O at 1.23 Å, 1 C at 1.42 Å
N ×4 at 0.3172 0.0382 0.0282; neighbours 2 O at 1.24 Å, 1 C at 1.38 Å
O ×4 at 0.4420 0.1465 0.7048; neighbours 1 N at 1.24 Å, 1 K at 2.74 Å
O ×4 at 0.1913 0.0926 0.6338; neighbours 1 N at 1.24 Å, 2 K at 2.73–3.10 Å
O ×4 at 0.6567 0.2150 0.0375; neighbours 1 N at 1.23 Å, 2 K at 2.74–2.84 Å
O ×4 at 0.4027 0.0874 0.9958; neighbours 1 N at 1.24 Å, 1 K at 2.73 Å
O ×4 at 0.3037 0.3627 0.4600; neighbours 1 N at 1.23 Å, 1 K at 2.67 Å
O ×4 at 0.6297 0.9376 0.0698; neighbours 1 N at 1.22 Å, 1 K at 2.92 Å
O ×4 at 0.1579 0.9589 0.4705; neighbours 1 N at 1.24 Å, 2 K at 2.83 Å
O ×4 at 0.6966 0.9859 0.7797; neighbours 1 N at 1.22 Å, 2 K at 3.04–3.08 Å
O ×4 at 0.2387 0.8874 0.7950; neighbours 1 N at 1.24 Å, 1 K at 2.78 Å
O ×4 at 0.5596 0.2704 0.4829; neighbours 1 N at 1.23 Å, 1 K at 2.74 Å
O ×4 at 0.5252 0.3268 0.8080; neighbours 1 N at 1.24 Å, 2 K at 2.72–3.06 Å
O ×4 at 0.9415 0.2839 0.7413; neighbours 1 N at 1.23 Å, 2 K at 2.96–3.02 Å
Volume 150.0 Å³ per formula unit, formation energy -3.67 eV per formula unit

---

### KCN2O4
Space group C2/c (No. 15), 64 atoms in the conventional cell
Cell: a = 12.914 Å, b = 7.383 Å, c = 8.924 Å, β = 106.79 °
K ×8 at 0.1793 0.1551 0.3020; neighbours 9 O at 2.66–3.29 Å
C ×8 at 0.4775 0.7884 0.6659; neighbours 2 N at 1.37–1.40 Å, 1 C at 1.44 Å
N ×8 at 0.4635 0.7211 0.9272; neighbours 2 O at 1.25 Å, 1 C at 1.37 Å
N ×8 at 0.1197 0.6192 0.4023; neighbours 2 O at 1.23 Å, 1 C at 1.40 Å
O ×8 at 0.4925 0.2658 0.5727; neighbours 1 N at 1.25 Å, 2 K at 2.74–2.82 Å
O ×8 at 0.3462 0.9761 0.6881; neighbours 1 N at 1.24 Å, 2 K at 2.75–2.81 Å
O ×8 at 0.3296 0.8658 0.4581; neighbours 1 N at 1.23 Å, 2 K at 2.77–2.95 Å
O ×8 at 0.1267 0.1505 0.6411; neighbours 1 N at 1.26 Å, 3 K at 2.66–3.29 Å
Volume 101.8 Å³ per formula unit, formation energy -3.83 eV per formula unit

---

### KCNO
Space group Fmmm (No. 69), 32 atoms in the conventional cell
Cell: a = 6.926 Å, b = 8.348 Å, c = 8.456 Å
K ×8 at 0.2500 0.2500 0.2500; neighbours 4 N at 2.85 Å, 4 O at 2.89 Å
C ×4 at 0.5000 0.5000 0.0000; neighbours 2 O at 1.16 Å
C ×4 at 0.0000 0.0000 0.5000; neighbours 2 N at 1.24 Å
N ×8 at 0.0000 0.0000 0.3533; neighbours 1 C at 1.24 Å, 4 K at 2.85 Å
O ×8 at 0.0000 0.3611 0.5000; neighbours 1 C at 1.16 Å, 4 K at 2.89 Å
Volume 61.1 Å³ per formula unit, formation energy -3.40 eV per formula unit

* * *

## Crystal structures (±3 kJ/mol per atom)

K3C6N9O
Space group P1 (No. 1), 19 atoms in the conventional cell
Cell: a = 3.623 Å, b = 7.851 Å, c = 9.952 Å, α = 107.20 °, β = 99.33 °, γ = 92.54 °
K ×1; neighbours 2 O at 2.72–2.94 Å, 5 N at 2.77–3.14 Å
K ×1; neighbours 2 O at 2.67–3.15 Å, 6 N at 2.86–3.05 Å
K ×1; neighbours 8 N at 2.75–3.46 Å
C ×1; neighbours 3 N at 1.34–1.37 Å
C ×1; neighbours 3 N at 1.35 Å
C ×1; neighbours 3 N at 1.33–1.37 Å
C ×1; neighbours 2 N at 1.17–1.31 Å
C ×1; neighbours 2 N at 1.17–1.30 Å
C ×1; neighbours 2 N at 1.17–1.31 Å
N ×1; neighbours 1 C at 1.17 Å, 3 K at 2.91–3.05 Å
N ×1; neighbours 1 C at 1.17 Å, 4 K at 2.75–3.46 Å
N ×1; neighbours 1 C at 1.17 Å, 3 K at 2.78–2.99 Å
N ×1; neighbours 2 C at 1.34 Å, 2 K at 2.96–3.28 Å
N ×1; neighbours 2 C at 1.33 Å, 2 K at 3.00–3.05 Å
N ×1; neighbours 1 O at 1.34 Å, 2 C at 1.37 Å
N ×1; neighbours 2 C at 1.31–1.34 Å, 2 K at 2.86–2.97 Å
N ×1; neighbours 2 C at 1.30–1.35 Å, 1 K at 2.86 Å
N ×1; neighbours 2 C at 1.31–1.34 Å, 2 K at 2.77–3.14 Å
O ×1; neighbours 1 N at 1.34 Å, 4 K at 2.67–3.15 Å
Volume 265.6 Å³ per formula unit, formation energy -310 kJ/mol

K2C7N4O
Space group P2_1/c (No. 14), 56 atoms in the conventional cell
Cell: a = 8.084 Å, b = 15.975 Å, c = 7.241 Å, β = 108.77 °
K ×4; neighbours 2 O at 2.75–2.86 Å, 5 N at 2.84–2.96 Å
K ×4; neighbours 6 N at 2.75–2.91 Å, 1 O at 2.79 Å
C ×4; neighbours 1 O at 1.27 Å, 2 C at 1.44 Å
C ×4; neighbours 1 N at 1.17 Å, 1 C at 1.40 Å
C ×4; neighbours 1 N at 1.17 Å, 1 C at 1.40 Å
C ×4; neighbours 3 C at 1.40–1.44 Å
C ×4; neighbours 3 C at 1.40–1.44 Å
C ×4; neighbours 1 N at 1.17 Å, 1 C at 1.40 Å
C ×4; neighbours 1 N at 1.16 Å, 1 C at 1.40 Å
N ×4; neighbours 1 C at 1.16 Å, 2 K at 2.75–2.86 Å
N ×4; neighbours 1 C at 1.17 Å, 3 K at 2.84–2.96 Å
N ×4; neighbours 1 C at 1.17 Å, 3 K at 2.86–2.91 Å
N ×4; neighbours 1 C at 1.17 Å, 3 K at 2.81–2.92 Å
O ×4; neighbours 1 C at 1.27 Å, 3 K at 2.75–2.86 Å
Volume 221.3 Å³ per formula unit, formation energy -231 kJ/mol

K2PtCP4NSO11
Space group P-1 (No. 2), 42 atoms in the conventional cell
Cell: a = 7.685 Å, b = 10.058 Å, c = 10.602 Å, α = 114.00 °, β = 108.59 °, γ = 90.99 °
K ×2; neighbours 5 O at 2.72–3.53 Å, 1 N at 2.78 Å, 1 S at 3.46 Å
K ×2; neighbours 8 O at 2.65–3.36 Å, 1 N at 3.15 Å
P ×2; neighbours 4 O at 1.48–1.58 Å
P ×2; neighbours 3 O at 1.46–1.67 Å, 1 Pt at 2.17 Å
P ×2; neighbours 3 O at 1.48–1.62 Å
P ×2; neighbours 4 O at 1.46–1.71 Å
Pt ×2; neighbours 1 P at 2.17 Å, 1 O at 2.19 Å, 1 S at 2.40 Å
C ×2; neighbours 1 N at 1.17 Å, 1 S at 1.67 Å
S ×2; neighbours 1 C at 1.67 Å, 1 Pt at 2.40 Å, 1 K at 3.46 Å
N ×2; neighbours 1 C at 1.17 Å, 2 K at 2.78–3.15 Å
O ×2; neighbours 2 P at 1.56–1.63 Å
O ×2; neighbours 1 P at 1.48 Å, 1 Pt at 2.19 Å, 1 K at 3.36 Å
O ×2; neighbours 2 P at 1.53–1.71 Å, 1 K at 3.53 Å
O ×2; neighbours 1 P at 1.46 Å, 1 K at 2.70 Å
O ×2; neighbours 2 P at 1.58–1.67 Å
O ×2; neighbours 2 P at 1.62 Å
O ×2; neighbours 1 P at 1.48 Å, 2 K at 2.66–2.91 Å
O ×2; neighbours 1 P at 1.48 Å, 2 K at 2.71 Å
O ×2; neighbours 1 P at 1.46 Å, 2 K at 2.65–3.27 Å
O ×2; neighbours 1 P at 1.47 Å, 2 K at 2.75–2.83 Å
O ×2; neighbours 1 O at 1.21 Å, 2 K at 2.77–3.03 Å
Volume 349.7 Å³ per formula unit, formation energy -3343 kJ/mol

K4RuC6N6O2
Space group C2/c (No. 15), 76 atoms in the conventional cell
Cell: a = 9.251 Å, b = 17.181 Å, c = 9.491 Å, β = 91.58 °
K ×8; neighbours 6 N at 2.75–3.14 Å, 1 O at 2.80 Å
K ×8; neighbours 5 N at 2.74–3.02 Å, 1 O at 2.88 Å
Ru ×4; neighbours 6 C at 2.02–2.05 Å
C ×8; neighbours 1 N at 1.17 Å, 1 Ru at 2.02 Å
C ×8; neighbours 1 N at 1.17 Å, 1 Ru at 2.03 Å
C ×4; neighbours 1 N at 1.17 Å, 1 Ru at 2.05 Å
C ×4; neighbours 1 N at 1.18 Å, 1 Ru at 2.03 Å
N ×8; neighbours 1 C at 1.17 Å, 4 K at 2.75–2.93 Å
N ×8; neighbours 1 C at 1.17 Å, 4 K at 2.74–3.11 Å
N ×4; neighbours 1 C at 1.17 Å, 2 K at 2.96 Å
N ×4; neighbours 1 C at 1.18 Å, 4 K at 3.00–3.14 Å
O ×8; neighbours 2 K at 2.80–2.88 Å
Volume 377.0 Å³ per formula unit, formation energy -117 kJ/mol